Relaxed crystal structure (calculated, machine-learned potential, ±3 kJ/mol per atom)

### AgZnF5
Space group P-1 (No. 2), 28 atoms in the conventional cell
Cell: a = 5.084 Å, b = 7.549 Å, c = 10.022 Å, α = 90.26 °, β = 99.20 °, γ = 106.91 °
Zn ×2 at 0.8758 0.2861 0.0140; neighbours 5 F at 1.91–2.10 Å
Zn ×2 at 0.8025 0.2892 0.5119; neighbours 6 F at 1.90–2.23 Å
Ag ×2 at 0.3578 0.3882 0.7709; neighbours 6 F at 2.00–2.61 Å
Ag ×2 at 0.1548 0.0981 0.2664; neighbours 6 F at 1.87–2.08 Å
F ×2 at 0.0897 0.4594 0.8931; neighbours 2 Zn at 1.99–2.08 Å, 1 Ag at 2.15 Å
F ×2 at 0.5417 0.1110 0.3780; neighbours 1 Zn at 1.94 Å, 1 Ag at 2.08 Å
F ×2 at 0.1695 0.4881 0.6023; neighbours 2 Zn at 2.02–2.09 Å, 1 Ag at 2.06 Å
F ×2 at 0.1643 0.9302 0.1281; neighbours 1 Ag at 1.89 Å, 1 Zn at 2.10 Å
F ×2 at 0.1390 0.2676 0.3999; neighbours 1 Ag at 1.87 Å, 1 Zn at 2.23 Å
F ×2 at 0.5023 0.2751 0.9362; neighbours 1 Zn at 1.91 Å, 1 Ag at 2.00 Å
F ×2 at 0.7850 0.1100 0.1540; neighbours 1 Zn at 1.95 Å, 1 Ag at 2.06 Å
F ×2 at 0.6202 0.3185 0.6585; neighbours 1 Zn at 1.90 Å, 1 Ag at 2.05 Å
F ×2 at 0.9941 0.1090 0.6272; neighbours 2 Ag at 1.93–2.61 Å, 1 Zn at 2.14 Å
F ×2 at 0.2811 0.3032 0.1551; neighbours 2 Ag at 1.93–2.53 Å
Volume 90.7 Å³ per formula unit, formation energy -1033 kJ/mol